Crystal structures (computed, from a machine-learned potential, ±5 kJ/mol per atom)

### ScHCl
Space group R-3m (No. 166), 18 atoms in the conventional cell
Cell: a = 3.466 Å, c = 26.184 Å
Sc ×6 at 0.3333 0.6667 0.5474; neighbours 4 H at 1.99–2.06 Å, 3 Cl at 2.57 Å
H ×6 at 0.3333 0.6667 0.4714; neighbours 4 Sc at 1.99–2.06 Å
Cl ×6 at 0.0000 0.0000 0.3910; neighbours 3 Sc at 2.57 Å
Volume 45.4 Å³ per formula unit, formation energy -443 kJ/mol

---

### H8Si5Cl4
Space group I-4 (No. 82), 34 atoms in the conventional cell
Cell: a = 9.063 Å, c = 6.898 Å
Si ×2 at 0.0000 0.0000 0.0000; neighbours 4 Si at 2.34 Å
Si ×8 at 0.0689 0.8061 0.7951; neighbours 2 H at 1.47 Å, 1 Cl at 2.08 Å, 1 Si at 2.34 Å
H ×8 at 0.0278 0.6597 0.8705; neighbours 1 Si at 1.47 Å
H ×8 at 0.0106 0.8276 0.5980; neighbours 1 Si at 1.47 Å
Cl ×8 at 0.2970 0.8081 0.7654; neighbours 1 Si at 2.08 Å
Volume 283.3 Å³ per formula unit, formation energy -670 kJ/mol

---

### SrHCl
Space group P4/nmm (No. 129), 6 atoms in the conventional cell, origin choice 2
Cell: a = 4.065 Å, c = 6.908 Å
Sr ×2 at 0.7500 0.7500 0.7975; neighbours 4 H at 2.47 Å, 6 Cl at 3.05–3.83 Å
H ×2 at 0.2500 0.7500 0.0000; neighbours 4 Sr at 2.47 Å
Cl ×2 at 0.2500 0.2500 0.6477; neighbours 6 Sr at 3.05–3.83 Å
Volume 57.1 Å³ per formula unit, formation energy -531 kJ/mol

H5N2ClO4
Space group C2/c (No. 15), 96 atoms in the conventional cell
Cell: a = 13.961 Å, b = 5.420 Å, c = 12.175 Å, β = 112.86 °
H ×8 at 0.3591 0.9991 0.2092; neighbours 1 N at 1.02 Å
H ×8 at 0.4028 0.1979 0.8195; neighbours 1 N at 1.02 Å
H ×8 at 0.9112 0.7010 0.3892; neighbours 1 N at 1.03 Å
H ×8 at 0.8278 0.5325 0.4239; neighbours 1 N at 1.02 Å
H ×8 at 0.2813 0.7699 0.8098; neighbours 1 N at 1.04 Å
N ×8 at 0.8416 0.6090 0.3547; neighbours 3 H at 1.02–1.04 Å, 1 N at 1.44 Å
N ×8 at 0.1579 0.5846 0.7257; neighbours 2 H at 1.02 Å, 1 N at 1.44 Å
Cl ×8 at 0.3887 0.4348 0.0798; neighbours 4 O at 1.44 Å
O ×8 at 0.6378 0.5704 0.8172; neighbours 1 Cl at 1.44 Å
O ×8 at 0.4619 0.3709 0.5913; neighbours 1 Cl at 1.44 Å
O ×8 at 0.2969 0.4774 0.9743; neighbours 1 Cl at 1.44 Å
O ×8 at 0.4337 0.1988 0.0703; neighbours 1 Cl at 1.45 Å
Volume 106.1 Å³ per formula unit, formation energy -276 kJ/mol

Sr7PrFe4Mo4O24
Space group P1 (No. 1), 40 atoms in the conventional cell
Cell: a = 5.555 Å, b = 5.564 Å, c = 18.302 Å, α = 98.60 °, β = 90.07 °, γ = 119.87 °
Sr ×1 at 0.9364 0.8724 0.8082; neighbours 12 O at 2.57–3.01 Å
Sr ×1 at 0.1884 0.3761 0.5638; neighbours 12 O at 2.56–3.01 Å
Sr ×1 at 0.4371 0.8726 0.3079; neighbours 12 O at 2.51–3.06 Å
Sr ×1 at 0.6914 0.3808 0.0707; neighbours 12 O at 2.52–3.06 Å
Sr ×1 at 0.5609 0.1240 0.6870; neighbours 12 O at 2.57–3.00 Å
Sr ×1 at 0.3110 0.6247 0.9383; neighbours 12 O at 2.60–2.97 Å
Sr ×1 at 0.8099 0.6233 0.4361; neighbours 12 O at 2.55–3.02 Å
Pr ×1 at 0.0602 0.1250 0.1893; neighbours 12 O at 2.36–3.21 Å
Fe ×1 at 0.2499 0.5002 0.7506; neighbours 6 O at 2.00–2.02 Å
Fe ×1 at 0.4991 0.9992 0.4989; neighbours 6 O at 2.01 Å
Fe ×1 at 0.7491 0.4991 0.2484; neighbours 6 O at 1.98–2.03 Å
Fe ×1 at 0.3755 0.7512 0.1272; neighbours 6 O at 1.98–2.03 Å
Mo ×1 at 0.0004 0.0002 0.0011; neighbours 6 O at 1.95–1.97 Å
Mo ×1 at 0.6243 0.2497 0.8749; neighbours 6 O at 1.93–1.98 Å
Mo ×1 at 0.8743 0.7491 0.6236; neighbours 6 O at 1.93–1.95 Å
Mo ×1 at 0.1251 0.2511 0.3761; neighbours 6 O at 1.91–1.96 Å
O ×1 at 0.8360 0.6236 0.9393; neighbours 2 Mo at 1.97 Å, 4 Sr at 2.64–2.92 Å
O ×1 at 0.0867 0.1148 0.6873; neighbours 1 Mo at 1.95 Å, 1 Fe at 2.02 Å, 4 Sr at 2.61–2.95 Å
O ×1 at 0.3395 0.6136 0.4369; neighbours 1 Mo at 1.91 Å, 1 Fe at 2.01 Å, 4 Sr at 2.59–2.97 Å
O ×1 at 0.6313 0.1242 0.1886; neighbours 2 Fe at 1.98 Å, 2 Pr at 2.38–3.17 Å, 2 Sr at 2.69 Å
O ×1 at 0.9429 0.3442 0.8175; neighbours 1 Mo at 1.94 Å, 1 Fe at 2.00 Å, 4 Sr at 2.59–2.99 Å
O ×1 at 0.1884 0.8411 0.5656; neighbours 1 Mo at 1.93 Å, 1 Fe at 2.01 Å, 4 Sr at 2.58–2.98 Å
O ×1 at 0.4356 0.3296 0.3146; neighbours 1 Mo at 1.96 Å, 1 Fe at 2.03 Å, 3 Sr at 2.53–3.04 Å, 1 Pr at 2.78 Å
O ×1 at 0.7058 0.8400 0.0667; neighbours 1 Mo at 1.95 Å, 1 Fe at 2.03 Å, 3 Sr at 2.53–3.04 Å, 1 Pr at 2.69 Å
O ×1 at 0.7765 0.0931 0.9398; neighbours 2 Mo at 1.97 Å, 4 Sr at 2.60–2.97 Å
O ×1 at 0.0175 0.5906 0.6875; neighbours 1 Mo at 1.94 Å, 1 Fe at 2.02 Å, 4 Sr at 2.57–3.00 Å
O ×1 at 0.2623 0.0864 0.4369; neighbours 1 Mo at 1.91 Å, 1 Fe at 2.01 Å, 4 Sr at 2.55–3.02 Å
O ×1 at 0.4840 0.5492 0.1888; neighbours 2 Fe at 1.98 Å, 2 Pr at 2.36–3.21 Å, 2 Sr at 2.71 Å
O ×1 at 0.4116 0.8826 0.8131; neighbours 1 Mo at 1.94 Å, 1 Fe at 2.00 Å, 4 Sr at 2.61–2.95 Å
O ×1 at 0.6616 0.3849 0.5615; neighbours 1 Mo at 1.93 Å, 1 Fe at 2.02 Å, 4 Sr at 2.60–2.95 Å
O ×1 at 0.9028 0.8882 0.3099; neighbours 1 Mo at 1.96 Å, 1 Fe at 2.03 Å, 3 Sr at 2.55–3.01 Å, 1 Pr at 2.66 Å
O ×1 at 0.1460 0.3711 0.0618; neighbours 1 Mo at 1.95 Å, 1 Fe at 2.02 Å, 3 Sr at 2.56–3.01 Å, 1 Pr at 2.80 Å
O ×1 at 0.4816 0.4107 0.8128; neighbours 1 Mo at 1.93 Å, 1 Fe at 2.00 Å, 4 Sr at 2.57–3.01 Å
O ×1 at 0.7327 0.9091 0.5613; neighbours 1 Mo at 1.93 Å, 1 Fe at 2.01 Å, 4 Sr at 2.56–3.01 Å
O ×1 at 0.9939 0.4161 0.3099; neighbours 1 Mo at 1.96 Å, 1 Fe at 2.03 Å, 3 Sr at 2.51–3.06 Å, 1 Pr at 2.68 Å
O ×1 at 0.2366 0.9235 0.0607; neighbours 1 Mo at 1.95 Å, 1 Fe at 2.02 Å, 3 Sr at 2.52–3.06 Å, 1 Pr at 2.84 Å
O ×1 at 0.3042 0.1504 0.9355; neighbours 2 Mo at 1.97 Å, 4 Sr at 2.61–2.95 Å
O ×1 at 0.5615 0.6578 0.6836; neighbours 1 Mo at 1.94 Å, 1 Fe at 2.02 Å, 4 Sr at 2.59–2.98 Å
O ×1 at 0.8104 0.1607 0.4325; neighbours 1 Mo at 1.91 Å, 1 Fe at 2.01 Å, 4 Sr at 2.57–3.00 Å
O ×1 at 0.0571 0.6957 0.1857; neighbours 2 Fe at 1.98 Å, 2 Pr at 2.37–3.19 Å, 2 Sr at 2.64–2.77 Å
Volume 483.1 Å³ per formula unit, formation energy -10100 kJ/mol

Ga
Space group Cmcm (No. 63), 40 atoms in the conventional cell
Cell: a = 10.490 Å, b = 13.423 Å, c = 5.192 Å
Ga ×8 at 0.7226 0.9490 0.2500; neighbours 9 Ga at 2.61–2.98 Å
Ga ×8 at 0.5000 0.8931 0.5029; neighbours 6 Ga at 2.57–2.87 Å
Ga ×8 at 0.2283 0.8602 0.7500; neighbours 7 Ga at 2.57–2.95 Å
Ga ×8 at 0.3744 0.2936 0.2500; neighbours 8 Ga at 2.57–3.05 Å
Ga ×4 at 0.5000 0.4985 0.2500; neighbours 7 Ga at 2.60–3.05 Å
Ga ×4 at 0.5000 0.2869 0.7500; neighbours 9 Ga at 2.59–2.91 Å
Volume 18.3 Å³ per formula unit, formation energy 2 kJ/mol

Er3Ir3Ga8
Space group Immm (No. 71), 28 atoms in the conventional cell
Cell: a = 4.137 Å, b = 9.686 Å, c = 12.205 Å
Er ×2 at 0.0000 0.0000 0.0000; neighbours 12 Ga at 3.15–3.19 Å, 4 Ir at 3.40 Å, 4 Er at 4.02–4.14 Å
Er ×4 at 0.0000 0.0000 0.6710; neighbours 4 Ir at 2.94–2.99 Å, 12 Ga at 2.99–3.73 Å, 4 Er at 4.02–4.17 Å
Ga ×8 at 0.0000 0.2855 0.8767; neighbours 3 Ir at 2.56 Å, 4 Ga at 2.62–3.01 Å, 4 Er at 2.99–3.73 Å
Ga ×8 at 0.5000 0.8707 0.1699; neighbours 4 Ga at 2.51–2.66 Å, 1 Ir at 2.53 Å, 5 Er at 3.10–3.59 Å
Ir ×2 at 0.0000 0.5000 0.0000; neighbours 4 Ga at 2.57 Å, 4 Er at 2.94 Å, 4 Ir at 2.98 Å
Ir ×4 at 0.5000 0.7214 0.0000; neighbours 6 Ga at 2.53–2.56 Å, 2 Ir at 2.98 Å, 4 Er at 2.99–3.40 Å
Volume 244.5 Å³ per formula unit, formation energy -1004 kJ/mol

ScHf3Ga12
Space group P4mm (No. 99), 16 atoms in the conventional cell
Cell: a = 3.935 Å, c = 17.302 Å
Hf ×1 at 0.5000 0.5000 0.8816; neighbours 12 Ga at 2.78–3.01 Å, 5 Hf at 3.93–4.07 Å
Hf ×1 at 0.5000 0.5000 0.1169; neighbours 12 Ga at 2.79–3.03 Å, 5 Hf at 3.93–4.07 Å
Hf ×1 at 0.0000 0.0000 0.6195; neighbours 12 Ga at 2.78–2.99 Å, 4 Hf at 3.93 Å, 1 Sc at 4.13 Å
Sc ×1 at 0.0000 0.0000 0.3809; neighbours 12 Ga at 2.78–2.99 Å, 4 Sc at 3.93 Å, 1 Hf at 4.13 Å
Ga ×2 at 0.0000 0.5000 0.9997; neighbours 8 Ga at 2.78–2.95 Å, 4 Hf at 2.82 Å
Ga ×2 at 0.5000 0.0000 0.4994; neighbours 8 Ga at 2.78–2.90 Å, 2 Sc at 2.84 Å, 2 Hf at 2.86 Å
Ga ×1 at 0.0000 0.0000 0.1269; neighbours 4 Hf at 2.79 Å, 8 Ga at 2.90–2.95 Å
Ga ×1 at 0.5000 0.5000 0.6223; neighbours 4 Hf at 2.78 Å, 8 Ga at 2.90–2.95 Å
Ga ×1 at 0.5000 0.5000 0.3776; neighbours 4 Sc at 2.78 Å, 8 Ga at 2.88–2.95 Å
Ga ×1 at 0.0000 0.0000 0.8759; neighbours 4 Hf at 2.78 Å, 8 Ga at 2.91–2.94 Å
Ga ×2 at 0.5000 0.0000 0.2504; neighbours 8 Ga at 2.78–2.95 Å, 2 Sc at 2.99 Å, 2 Hf at 3.03 Å
Ga ×2 at 0.0000 0.5000 0.7497; neighbours 8 Ga at 2.78–2.95 Å, 4 Hf at 2.99–3.01 Å
Volume 267.9 Å³ per formula unit, formation energy -752 kJ/mol

Mg3V
Space group Fm-3m (No. 225), 16 atoms in the conventional cell
Cell: a = 6.847 Å
Mg ×8 at 0.2500 0.2500 0.2500; neighbours 10 Mg at 2.96–3.42 Å, 4 V at 2.96 Å
Mg ×4 at 0.5000 0.5000 0.5000; neighbours 8 Mg at 2.96 Å, 6 V at 3.42 Å
V ×4 at 0.5000 0.5000 0.0000; neighbours 14 Mg at 2.96–3.42 Å
Volume 80.2 Å³ per formula unit, formation energy 126 kJ/mol
Same arrangement of atoms: Cr3Zn, NaRu3, K3Tb, Rb3Ba

Crystal structures (±0.05 eV per atom)

ScH6N2Cl3
Space group P-1 (No. 2), 48 atoms in the conventional cell
Cell: a = 6.825 Å, b = 9.545 Å, c = 10.828 Å, α = 105.45 °, β = 91.53 °, γ = 109.00 °
Sc ×2 at 0.3217 0.2229 0.3024; neighbours 1 N at 2.24 Å, 5 Cl at 2.42–2.55 Å
Sc ×2 at 0.1650 0.7922 0.1912; neighbours 3 N at 2.25–2.27 Å, 3 Cl at 2.37–2.53 Å
H ×2 at 0.3113 0.7928 0.9503; neighbours 1 N at 1.02 Å
H ×2 at 0.3099 0.5401 0.1403; neighbours 1 N at 1.02 Å
H ×2 at 0.2255 0.7268 0.4266; neighbours 1 N at 1.02 Å
H ×2 at 0.6680 0.4743 0.2935; neighbours 1 N at 1.02 Å
H ×2 at 0.2520 0.9102 0.4626; neighbours 1 N at 1.02 Å
H ×2 at 0.2089 0.9287 0.9896; neighbours 1 N at 1.02 Å
H ×2 at 0.6773 0.4695 0.4429; neighbours 1 N at 1.02 Å
H ×2 at 0.4801 0.6853 0.2493; neighbours 1 N at 1.02 Å
H ×2 at 0.0570 0.7486 0.9277; neighbours 1 N at 1.02 Å
H ×2 at 0.4796 0.6782 0.0975; neighbours 1 N at 1.02 Å
H ×2 at 0.7574 0.3540 0.3348; neighbours 1 N at 1.02 Å
H ×2 at 0.0189 0.7793 0.4284; neighbours 1 N at 1.02 Å
N ×2 at 0.6427 0.4012 0.3496; neighbours 3 H at 1.02 Å, 1 Sc at 2.24 Å
N ×2 at 0.1882 0.8179 0.9897; neighbours 3 H at 1.02 Å, 1 Sc at 2.26 Å
N ×2 at 0.1668 0.8030 0.4035; neighbours 3 H at 1.02 Å, 1 Sc at 2.27 Å
N ×2 at 0.3837 0.6569 0.1661; neighbours 3 H at 1.02 Å, 1 Sc at 2.25 Å
Cl ×2 at 0.9901 0.9900 0.2406; neighbours 2 Sc at 2.50–2.52 Å
Cl ×2 at 0.1424 0.4089 0.3408; neighbours 1 Sc at 2.42 Å
Cl ×2 at 0.5020 0.0220 0.2574; neighbours 2 Sc at 2.53–2.55 Å
Cl ×2 at 0.8541 0.5726 0.1296; neighbours 1 Sc at 2.37 Å
Cl ×2 at 0.3387 0.2213 0.5290; neighbours 1 Sc at 2.46 Å
Cl ×2 at 0.3401 0.2264 0.0778; neighbours 1 Sc at 2.45 Å
Volume 159.5 Å³ per formula unit, formation energy -13.54 eV per formula unit

SnH8N2Cl6
Space group Fm-3m (No. 225), 68 atoms in the conventional cell
Cell: a = 10.033 Å
Sn ×4 at 0.0000 0.5000 0.0000; neighbours 6 Cl at 2.42 Å
H ×32 at 0.6912 0.6912 0.3088; neighbours 1 N at 1.02 Å
N ×8 at 0.7500 0.7500 0.2500; neighbours 4 H at 1.02 Å
Cl ×24 at 0.0000 0.0000 0.2589; neighbours 1 Sn at 2.42 Å
Volume 252.5 Å³ per formula unit, formation energy -14.05 eV per formula unit

Lowest-energy products of mixtures of solids, 0 K

2 HCl + 2 Hg = H2 + Hg2Cl2   -6 ± 7 kcal/mol
BaI2 + PrI3: no products of lower energy found
OsS2 + 2 Eu = Os + 2 EuS   -195 ± 4 kcal/mol
CdF2 + 2 Rb = Cd + 2 RbF   -98 ± 2 kcal/mol
LuCl3 + ErCl3: no products of lower energy found
ThSe2 + RuSe2: no products of lower energy found

Crystal structures (±1.2 kcal/mol per atom)

NaH4ClO2
Space group P2_1/c (No. 14), 32 atoms in the conventional cell
Cell: a = 6.342 Å, b = 10.084 Å, c = 6.467 Å, β = 115.48 °
Na ×4 at 0.0219 0.8303 0.4527
H ×4 at 0.7788 0.5889 0.2193
H ×4 at 0.6300 0.6953 0.0542
H ×4 at 0.3823 0.4789 0.2517
H ×4 at 0.2509 0.5404 0.3826
Cl ×4 at 0.2905 0.8790 0.2148
O ×4 at 0.7876 0.6785 0.1681
O ×4 at 0.2300 0.5093 0.2329
Volume 93.3 Å³ per formula unit, formation energy −252 kcal/mol

PbEr2S4
Space group Pnma (No. 62), 28 atoms in the conventional cell
Cell: a = 11.847 Å, b = 3.939 Å, c = 14.242 Å
Er ×4 at 0.9368 0.2500 0.3902
Er ×4 at 0.9165 0.2500 0.8982
Pb ×4 at 0.2737 0.2500 0.3391
S ×4 at 0.7065 0.2500 0.8280
S ×4 at 0.6280 0.2500 0.5260
S ×4 at 0.5152 0.2500 0.2875
S ×4 at 0.9125 0.2500 0.5773
Volume 166.2 Å³ per formula unit, formation energy −301 kcal/mol

Pr3Cr10N11
Space group Fm-3m (No. 225), 192 atoms in the conventional cell
Cell: a = 12.812 Å
Pr ×24 at 0.8081 0.0000 0.0000
Cr ×32 at 0.0969 0.5969 0.0969
Cr ×48 at 0.1060 0.7500 0.2500
N ×48 at 0.0000 0.1719 0.6719
N ×32 at 0.8602 0.8602 0.8602
N ×4 at 0.0000 0.0000 0.0000
N ×4 at 0.0000 0.0000 0.5000
Volume 262.9 Å³ per formula unit, formation energy −424 kcal/mol

Ho3Al2
Space group P4_2/mnm (No. 136), 20 atoms in the conventional cell
Cell: a = 8.146 Å, c = 7.458 Å
Ho ×4 at 0.0000 0.5000 0.2500
Ho ×4 at 0.1525 0.8475 0.5000
Ho ×4 at 0.2026 0.7974 0.0000
Al ×8 at 0.3812 0.6188 0.3030
Volume 123.7 Å³ per formula unit, formation energy −46 kcal/mol
Same arrangement of atoms: Ce3Ga2, Hf3Al2, Lu3Al2, Dy3Al2

Polymorphs of H5ClO6 (±8 kJ/mol)

A) P2_12_12_1, 110.9 Å³ per formula unit, relative energy 0.0 kJ/mol; a = 5.753 Å, b = 7.299 Å, c = 10.564 Å
   H: 1 O at 0.97–1.08 Å
   Cl: 4 O at 1.43–1.46 Å
   O: 0 to 1 Cl at 1.43–1.46 Å, 0 to 3 H at 0.97–1.08 Å

B) Pmn2_1, 110.7 Å³ per formula unit, relative energy 0.1 kJ/mol; a = 10.558 Å, b = 5.747 Å, c = 7.295 Å
   H: 1 O at 0.97–1.08 Å
   Cl: 4 O at 1.43–1.47 Å
   O: 0 to 1 Cl at 1.43–1.47 Å, 0 to 3 H at 0.97–1.08 Å

C) P1, 120.3 Å³ per formula unit, relative energy 25.7 kJ/mol; a = 4.985 Å, b = 7.601 Å, c = 12.731 Å, α = 91.3 °, β = 90.4 °, γ = 93.6 °
   H: 1 O at 0.96–1.06 Å
   Cl: 4 O at 1.40–1.58 Å
   O: 0 to 1 Cl at 1.40–1.58 Å, 0 to 3 H at 0.96–1.06 Å